Crystal structures of K3Tm (computed, from a machine-learned potential, ±0.6 kcal/mol)

A) P6_3/mmc, 251.3 Å³ per formula unit, energy above the lowest 0.2 kcal/mol; a = 8.910 Å, c = 7.308 Å
   K (0.340, 0.170, 0.750): 8 K at 4.37–4.54 Å, 4 Tm at 4.44–4.46 Å
   Tm (0.667, 0.333, 0.250): 12 K at 4.44–4.46 Å

B) Fm-3m, 248.3 Å³ per formula unit, energy above the lowest 0.6 kcal/mol; a = 9.977 Å
   K (0.750, 0.750, 0.750): 4 Tm at 4.32 Å, 10 K at 4.32–4.99 Å
   K (0.000, 0.000, 0.000): 8 K at 4.32 Å
   Tm (0.000, 0.000, 0.500): 8 K at 4.32 Å

C) Pm-3m, 248.9 Å³ per formula unit, energy above the lowest 0.0 kcal/mol; a = 6.291 Å
   K (0.000, 0.500, 0.500): 8 K at 4.45 Å, 4 Tm at 4.45 Å
   Tm (0.000, 0.000, 0.000): 12 K at 4.45 Å

---

Crystal structures of K3UC5O17 (±17 kJ/mol)

A) P-1, 414.0 Å³ per formula unit, energy above the lowest 20.5 kJ/mol
   K: 8 to 9 O at 2.54–3.49 Å
   U: 7 O at 1.79–2.42 Å
   C: 2 O at 1.22–1.29 Å, 1 C at 1.54–1.56 Å
   O: 0 to 1 U at 1.79–2.42 Å, 0 to 3 K at 2.54–3.49 Å, 0 to 1 C at 1.22–1.29 Å, 0 to 1 O at 1.20–1.23 Å

B) P-1, 377.3 Å³ per formula unit, energy above the lowest 0.0 kJ/mol
   K: 9 to 11 O at 2.61–3.51 Å
   U: 7 O at 1.79–2.42 Å
   C: 2 O at 1.22–1.29 Å, 1 C at 1.55–1.57 Å
   O: 0 to 1 U at 1.79–2.42 Å, 1 to 3 K at 2.61–3.51 Å, 0 to 1 C at 1.22–1.29 Å, 0 to 1 O at 1.20 Å

---

Crystal structures of K3V2S4O18 (±4 kcal/mol)

1) P2_1/c, 399.8 Å³ per formula unit, relative energy 5.3 kcal/mol; a = 4.984 Å, b = 18.154 Å, c = 10.132 Å, β = 119.3 °
   K: 10 O at 2.53–3.52 Å
   V: 6 O at 1.58–2.34 Å
   S: 4 O at 1.43–1.51 Å
   O: 0 to 1 S at 1.43–1.51 Å, 0 to 1 V at 1.58–2.34 Å, 1 to 3 K at 2.53–3.52 Å
2) P2_1, 399.4 Å³ per formula unit, relative energy 0.0 kcal/mol; a = 8.841 Å, b = 18.192 Å, c = 9.933 Å, β = 90.0 °
   K: 9 to 10 O at 2.53–3.54 Å
   V: 6 O at 1.57–2.38 Å
   S: 4 O at 1.43–1.54 Å
   O: 0 to 1 V at 1.57–2.38 Å, 1 to 3 K at 2.53–3.54 Å, 0 to 1 S at 1.43–1.54 Å